# Relaxed crystal structures (calculated, ±0.05 eV per atom)

ZrS2O15
Space group P-1 (No. 2), 36 atoms in the conventional cell
Cell: a = 4.997 Å, b = 10.771 Å, c = 11.017 Å, α = 68.18 °, β = 77.02 °, γ = 84.60 °
Zr ×2 at 0.1795 0.0192 0.2027; neighbours 7 O at 2.05–2.43 Å
S ×2 at 0.5421 0.8928 0.3745; neighbours 4 O at 1.41–1.51 Å
S ×2 at 0.7487 0.1826 0.9835; neighbours 4 O at 1.41–1.50 Å
O ×2 at 0.1163 0.6194 0.3770; neighbours 1 O at 1.21 Å
O ×2 at 0.4574 0.1383 0.0450; neighbours 1 S at 1.50 Å, 1 Zr at 2.05 Å
O ×2 at 0.8901 0.1373 0.0976; neighbours 1 S at 1.48 Å, 1 Zr at 2.09 Å
O ×2 at 0.4886 0.8641 0.2588; neighbours 1 S at 1.50 Å, 1 Zr at 2.18 Å
O ×2 at 0.7318 0.4990 0.1006; neighbours 1 O at 1.21 Å
O ×2 at 0.5657 0.4119 0.1630; neighbours 1 O at 1.21 Å
O ×2 at 0.1365 0.8996 0.0993; neighbours 1 S at 1.49 Å, 1 Zr at 2.06 Å
O ×2 at 0.3680 0.0178 0.3607; neighbours 1 S at 1.51 Å, 1 Zr at 2.15 Å
O ×2 at 0.3357 0.5629 0.3842; neighbours 1 O at 1.21 Å
O ×2 at 0.4704 0.7888 0.5002; neighbours 1 S at 1.41 Å
O ×2 at 0.0377 0.3494 0.3589; neighbours 1 O at 1.23 Å
O ×2 at 0.0634 0.2265 0.2424; neighbours 1 O at 1.30 Å, 1 Zr at 2.43 Å
O ×2 at 0.0967 0.2386 0.3513; neighbours 2 O at 1.23–1.30 Å
O ×2 at 0.7681 0.3211 0.9112; neighbours 1 S at 1.41 Å
O ×2 at 0.8356 0.9303 0.3469; neighbours 1 S at 1.49 Å, 1 Zr at 2.08 Å
Volume 268.2 Å³ per formula unit, formation energy -21.69 eV per formula unit

CaIn
Space group Pm-3m (No. 221), 2 atoms in the conventional cell
Cell: a = 3.824 Å
Ca ×1 at 0.5000 0.5000 0.5000; neighbours 8 In at 3.31 Å, 6 Ca at 3.82 Å
In ×1 at 0.0000 0.0000 0.0000; neighbours 8 Ca at 3.31 Å
Volume 55.9 Å³ per formula unit, formation energy -0.97 eV per formula unit

CrW3P6O24
Space group P1 (No. 1), 34 atoms in the conventional cell
Cell: a = 8.499 Å, b = 8.501 Å, c = 8.744 Å, α = 61.18 °, β = 61.28 °, γ = 60.14 °
Cr ×1 at 0.8585 0.8568 0.4316; neighbours 6 O at 1.95–1.97 Å
P ×1 at 0.4792 0.0325 0.7441; neighbours 4 O at 1.49–1.57 Å
P ×1 at 0.7509 0.4705 0.7458; neighbours 4 O at 1.49–1.56 Å
P ×1 at 0.0325 0.7509 0.7437; neighbours 4 O at 1.49–1.56 Å
P ×1 at 0.9627 0.2447 0.2521; neighbours 4 O at 1.48–1.57 Å
P ×1 at 0.2440 0.5421 0.2500; neighbours 4 O at 1.49–1.54 Å
P ×1 at 0.5323 0.9679 0.2552; neighbours 4 O at 1.48–1.55 Å
W ×1 at 0.1450 0.1398 0.5699; neighbours 6 O at 1.88–1.99 Å
W ×1 at 0.3571 0.3660 0.9248; neighbours 6 O at 1.87–1.97 Å
W ×1 at 0.6387 0.6365 0.0800; neighbours 6 O at 1.88–1.98 Å
O ×1 at 0.4872 0.1369 0.0836; neighbours 1 P at 1.55 Å, 1 W at 1.91 Å
O ×1 at 0.1195 0.3093 0.0820; neighbours 1 P at 1.53 Å, 1 W at 1.97 Å
O ×1 at 0.3136 0.0464 0.6990; neighbours 1 P at 1.57 Å, 1 W at 1.88 Å
O ×1 at 0.3085 0.5163 0.0634; neighbours 1 P at 1.54 Å, 1 W at 1.94 Å
O ×1 at 0.4096 0.2178 0.7800; neighbours 1 P at 1.52 Å, 1 W at 1.96 Å
O ×1 at 0.6606 0.0152 0.5873; neighbours 1 P at 1.49 Å, 1 Cr at 1.95 Å
O ×1 at 0.9419 0.3064 0.7215; neighbours 1 P at 1.53 Å, 1 W at 1.98 Å
O ×1 at 0.5998 0.4061 0.7675; neighbours 1 P at 1.53 Å, 1 W at 1.94 Å
O ×1 at 0.2239 0.5898 0.7745; neighbours 1 P at 1.56 Å, 1 W at 1.87 Å
O ×1 at 0.9911 0.2304 0.4232; neighbours 1 P at 1.57 Å, 1 W at 1.90 Å
O ×1 at 0.9702 0.0591 0.2684; neighbours 1 P at 1.48 Å, 1 Cr at 1.96 Å
O ×1 at 0.2464 0.3477 0.3994; neighbours 1 P at 1.53 Å, 1 W at 1.96 Å
O ×1 at 0.7457 0.6556 0.5938; neighbours 1 P at 1.49 Å, 1 Cr at 1.96 Å
O ×1 at 0.0349 0.9349 0.7329; neighbours 1 P at 1.53 Å, 1 W at 1.97 Å
O ×1 at 0.0258 0.7538 0.5753; neighbours 1 P at 1.49 Å, 1 Cr at 1.95 Å
O ×1 at 0.7694 0.4047 0.2445; neighbours 1 P at 1.53 Å, 1 W at 1.95 Å
O ×1 at 0.4052 0.5806 0.2446; neighbours 1 P at 1.54 Å, 1 W at 1.94 Å
O ×1 at 0.0541 0.6971 0.2769; neighbours 1 P at 1.49 Å, 1 Cr at 1.95 Å
O ×1 at 0.3469 0.9722 0.4169; neighbours 1 P at 1.53 Å, 1 W at 1.99 Å
O ×1 at 0.5895 0.7865 0.2110; neighbours 1 P at 1.55 Å, 1 W at 1.88 Å
O ×1 at 0.7028 0.4928 0.9325; neighbours 1 P at 1.56 Å, 1 W at 1.91 Å
O ×1 at 0.6894 0.9689 0.2841; neighbours 1 P at 1.48 Å, 1 Cr at 1.97 Å
O ×1 at 0.8741 0.6989 0.9183; neighbours 1 P at 1.52 Å, 1 W at 1.97 Å
O ×1 at 0.4891 0.8647 0.9220; neighbours 1 P at 1.53 Å, 1 W at 1.98 Å
Volume 455.3 Å³ per formula unit, formation energy -78.97 eV per formula unit

CaBeSi3O12
Space group P-1 (No. 2), 68 atoms in the conventional cell
Cell: a = 4.960 Å, b = 10.686 Å, c = 16.900 Å, α = 82.31 °, β = 87.72 °, γ = 84.01 °
Ca ×2 at 0.5136 0.2410 0.0213; neighbours 8 O at 2.36–2.92 Å
Ca ×2 at 0.6185 0.2604 0.4980; neighbours 8 O at 2.23–3.10 Å
Be ×2 at 0.5191 0.0781 0.8477; neighbours 4 O at 1.52–1.72 Å
Be ×2 at 0.5226 0.4052 0.8396; neighbours 3 O at 1.47–1.61 Å
Si ×2 at 0.0124 0.4401 0.9192; neighbours 4 O at 1.54–1.71 Å
Si ×2 at 0.0071 0.0796 0.9145; neighbours 4 O at 1.55–1.72 Å
Si ×2 at 0.8867 0.4804 0.5705; neighbours 5 O at 1.63–1.77 Å, 1 Si at 2.59 Å
Si ×2 at 0.0936 0.0312 0.5804; neighbours 4 O at 1.60–1.65 Å
Si ×2 at 0.6015 0.0005 0.6827; neighbours 4 O at 1.60–1.66 Å
Si ×2 at 0.3959 0.4500 0.6659; neighbours 4 O at 1.57–1.70 Å
O ×2 at 0.7845 0.0739 0.6133; neighbours 2 Si at 1.62–1.65 Å, 1 Ca at 2.68 Å
O ×2 at 0.0983 0.4257 0.6410; neighbours 2 Si at 1.61–1.63 Å
O ×2 at 0.6930 0.1279 0.9129; neighbours 1 Si at 1.59 Å, 1 Be at 1.60 Å, 1 Ca at 2.42 Å
O ×2 at 0.3268 0.3918 0.9180; neighbours 1 Si at 1.59 Å, 1 Be at 1.61 Å, 1 Ca at 2.36 Å
O ×2 at 0.9082 0.4135 0.4866; neighbours 2 Si at 1.67–1.77 Å, 1 Ca at 2.27 Å
O ×2 at 0.2150 0.1474 0.5219; neighbours 1 Si at 1.63 Å, 2 Ca at 2.44–3.10 Å
O ×2 at 0.8777 0.3790 0.0089; neighbours 1 O at 1.48 Å, 1 Si at 1.71 Å, 1 Ca at 2.43 Å
O ×2 at 0.1319 0.1229 0.9979; neighbours 1 O at 1.47 Å, 1 Si at 1.70 Å, 1 Ca at 2.45 Å
O ×2 at 0.5532 0.3948 0.3590; neighbours 1 O at 1.47 Å, 1 Si at 1.70 Å, 1 Ca at 2.60 Å
O ×2 at 0.3011 0.1533 0.2979; neighbours 1 Si at 1.66 Å
O ×2 at 0.5759 0.9155 0.8616; neighbours 1 Be at 1.72 Å, 1 Ca at 2.47 Å
O ×2 at 0.4500 0.6557 0.8456; neighbours 1 O at 1.28 Å, 1 Ca at 2.65 Å
O ×2 at 0.9546 0.5992 0.9250; neighbours 1 O at 1.48 Å, 1 Si at 1.71 Å, 1 Ca at 2.92 Å
O ×2 at 0.0508 0.9168 0.9347; neighbours 1 O at 1.47 Å, 1 Si at 1.72 Å, 1 Ca at 2.66 Å
O ×2 at 0.8854 0.1039 0.4519; neighbours 1 Si at 1.60 Å, 1 Ca at 2.23 Å
O ×2 at 0.3114 0.3828 0.4119; neighbours 1 O at 1.47 Å, 1 Si at 1.73 Å, 1 Ca at 2.32 Å
O ×2 at 0.6687 0.0516 0.7658; neighbours 1 Be at 1.59 Å, 1 Si at 1.63 Å
O ×2 at 0.4177 0.4132 0.7586; neighbours 1 Be at 1.47 Å, 1 Si at 1.57 Å
O ×2 at 0.2942 0.7018 0.7881; neighbours 2 O at 1.24–1.28 Å
O ×2 at 0.1756 0.8095 0.7917; neighbours 1 O at 1.24 Å
O ×2 at 0.8184 0.4059 0.8581; neighbours 1 Be at 1.51 Å, 1 Si at 1.54 Å
O ×2 at 0.2149 0.1178 0.8471; neighbours 1 Be at 1.52 Å, 1 Si at 1.55 Å
O ×2 at 0.6250 0.3881 0.6071; neighbours 2 Si at 1.63–1.75 Å, 1 Ca at 2.44 Å
O ×2 at 0.2913 0.0196 0.6577; neighbours 2 Si at 1.60–1.65 Å
Volume 220.7 Å³ per formula unit, formation energy -35.41 eV per formula unit

La6Fe13Sn
Space group I4/mcm (No. 140), 80 atoms in the conventional cell
Cell: a = 8.115 Å, c = 23.981 Å
La ×8 at 0.5000 0.5000 0.1062; neighbours 12 Fe at 3.11–3.29 Å, 1 Sn at 3.45 Å, 5 La at 3.58–5.09 Å
La ×16 at 0.6635 0.1635 0.3145; neighbours 4 Fe at 3.09–3.43 Å, 2 Sn at 3.41 Å, 10 La at 3.58–4.29 Å
Fe ×4 at 0.0000 0.5000 0.0000; neighbours 12 Fe at 2.42–2.53 Å
Fe ×16 at 0.7087 0.5667 0.0000; neighbours 10 Fe at 2.42–2.64 Å, 2 La at 3.11 Å
Fe ×16 at 0.6785 0.1785 0.4431; neighbours 9 Fe at 2.46–2.73 Å, 3 La at 3.09–3.21 Å
Fe ×16 at 0.8871 0.3871 0.4093; neighbours 7 Fe at 2.53–2.64 Å, 5 La at 3.22–3.43 Å
Sn ×4 at 0.0000 0.0000 0.2500; neighbours 10 La at 3.41–3.45 Å
Volume 394.8 Å³ per formula unit, formation energy -1.50 eV per formula unit

NiV2O6
Space group P-1 (No. 2), 27 atoms in the conventional cell
Cell: a = 4.777 Å, b = 7.105 Å, c = 8.771 Å, α = 102.15 °, β = 90.28 °, γ = 94.48 °
V ×2 at 0.8838 0.4186 0.7370; neighbours 4 O at 1.68–1.77 Å
V ×2 at 0.5489 0.2855 0.3925; neighbours 6 O at 1.62–2.29 Å
V ×2 at 0.5456 0.2857 0.0313; neighbours 6 O at 1.62–2.31 Å
Ni ×2 at 0.9859 0.9840 0.8322; neighbours 6 O at 2.00–2.06 Å
Ni ×1 at 0.0000 0.0000 0.5000; neighbours 6 O at 1.97–2.02 Å
O ×2 at 0.7874 0.4743 0.2458; neighbours 3 V at 1.68–2.31 Å
O ×2 at 0.2927 0.5228 0.4220; neighbours 3 V at 1.77–2.13 Å
O ×2 at 0.2935 0.5212 0.0851; neighbours 3 V at 1.77–2.11 Å
O ×2 at 0.3638 0.2075 0.1998; neighbours 2 V at 1.86–1.88 Å, 1 Ni at 2.05 Å
O ×2 at 0.6558 0.8355 0.1097; neighbours 1 V at 1.62 Å, 1 Ni at 2.05 Å
O ×2 at 0.3495 0.1637 0.4922; neighbours 1 V at 1.62 Å, 1 Ni at 1.97 Å
O ×2 at 0.1652 0.8469 0.6396; neighbours 1 V at 1.71 Å, 2 Ni at 2.00 Å
O ×2 at 0.8876 0.1758 0.6982; neighbours 1 V at 1.69 Å, 2 Ni at 2.02–2.06 Å
O ×2 at 0.8329 0.1540 0.0192; neighbours 1 V at 1.71 Å, 2 Ni at 2.00–2.02 Å
Volume 96.7 Å³ per formula unit, formation energy -19.23 eV per formula unit

C4H13F2N
Space group Pmmn (No. 59), 40 atoms in the conventional cell, origin choice 2
Cell: a = 6.374 Å, b = 8.518 Å, c = 5.247 Å
H ×4 at 0.2500 0.5059 0.4899; neighbours 1 C at 1.09 Å
H ×8 at 0.6091 0.3916 0.7536; neighbours 1 C at 1.09 Å
H ×4 at 0.0765 0.2500 0.4339; neighbours 1 C at 1.09 Å
H ×8 at 0.0618 0.8552 0.8074; neighbours 1 C at 1.09 Å
H ×2 at 0.2500 0.2500 0.8648
C ×4 at 0.2500 0.6068 0.3631; neighbours 3 H at 1.09 Å, 1 N at 1.49 Å
C ×4 at 0.4401 0.7500 0.6905; neighbours 3 H at 1.09 Å, 1 N at 1.49 Å
N ×2 at 0.7500 0.2500 0.4738; neighbours 4 C at 1.49 Å
F ×4 at 0.2500 0.1169 0.8613
Volume 142.4 Å³ per formula unit, formation energy -9.67 eV per formula unit

MgMn2Fe4O8
Space group C2 (No. 5), 30 atoms in the conventional cell
Cell: a = 8.244 Å, b = 8.258 Å, c = 6.790 Å, β = 126.01 °
Mg ×2 at 0.0000 0.6322 0.0000; neighbours 4 O at 1.95 Å
Mn ×2 at 0.5000 0.6168 0.0000; neighbours 4 O at 2.14–2.20 Å
Mn ×2 at 0.0000 0.8871 0.5000; neighbours 4 O at 2.07 Å
Fe ×4 at 0.6961 0.7495 0.6253; neighbours 5 O at 1.92–2.09 Å, 2 Fe at 2.56–2.62 Å
Fe ×4 at 0.5336 0.9980 0.3512; neighbours 5 O at 2.01–2.12 Å, 2 Fe at 2.39–2.56 Å
O ×4 at 0.7412 0.0216 0.2652; neighbours 1 Mg at 1.95 Å, 2 Fe at 1.98–2.12 Å, 1 Mn at 2.08 Å
O ×4 at 0.4971 0.7549 0.7216; neighbours 3 Fe at 1.92–2.09 Å, 1 Mn at 2.20 Å
O ×4 at 0.7404 0.9841 0.7229; neighbours 3 Fe at 2.01–2.06 Å, 1 Mn at 2.14 Å
O ×4 at 0.0222 0.7358 0.2737; neighbours 1 Mg at 1.95 Å, 2 Fe at 2.00–2.02 Å, 1 Mn at 2.07 Å
Volume 187.0 Å³ per formula unit, formation energy -23.23 eV per formula unit

* * *

# Relaxed crystal structure (±5 kJ/mol per atom)

CuH2O2
Space group Cmc2_1 (No. 36), 20 atoms in the conventional cell
Cell: a = 2.939 Å, b = 10.503 Å, c = 5.198 Å
Cu ×4 at 0.0000 0.3187 0.2347; neighbours 5 O at 1.95–2.28 Å
H ×4 at 0.5000 0.4852 0.4105; neighbours 1 O at 0.98 Å
H ×4 at 0.5000 0.1146 0.2327; neighbours 1 O at 0.96 Å
O ×4 at 0.5000 0.4432 0.2429; neighbours 1 H at 0.98 Å, 2 Cu at 1.97 Å
O ×4 at 0.5000 0.2006 0.2976; neighbours 1 H at 0.96 Å, 3 Cu at 1.95–2.28 Å
Volume 40.1 Å³ per formula unit, formation energy -472 kJ/mol